Crystal structure (calculated, ±0.05 eV/atom)

MnAs
Space group P6_3/mmc (No. 194), 4 atoms in the conventional cell
Cell: a = 3.717 Å, c = 5.642 Å
Mn ×2 at 0.0000 0.0000 0.0000
As ×2 at 0.6667 0.3333 0.7500
Volume 33.8 Å³ per formula unit, formation energy -0.356 eV/atom